## Polymorphs of TlAsO4 (computed, ±0.9 kcal/mol)

A) I4_1/a, 68.5 Å³ per formula unit, energy above the lowest 0.0 kcal/mol; a = 4.829 Å, c = 11.758 Å; origin choice 2
   Tl (0.500, 0.750, 0.625): 8 O at 2.21–2.50 Å
   As (0.500, 0.750, 0.125): 4 O at 1.70 Å
   O (0.163, 0.500, 0.701): 1 As at 1.70 Å, 2 Tl at 2.21–2.50 Å
B) Pbcn, 71.0 Å³ per formula unit, energy above the lowest 5.1 kcal/mol; a = 4.714 Å, b = 12.429 Å, c = 4.844 Å
   Tl (0.500, 0.869, 0.250): 8 O at 2.20–2.63 Å
   As (0.000, 0.891, 0.750): 4 O at 1.69 Å
   O (0.249, 0.957, 0.937): 1 As at 1.69 Å, 2 Tl at 2.21–2.63 Å
   O (0.174, 0.807, 0.533): 1 As at 1.70 Å, 2 Tl at 2.20–2.56 Å

---

## Crystal structures (±1.2 kcal/mol per atom)

Na2TlAsF6
Space group Fm-3m (No. 225), 40 atoms in the conventional cell
Cell: a = 9.158 Å
Na ×8 at 0.2500 0.2500 0.2500
Tl ×4 at 0.0000 0.0000 0.0000; neighbours 6 F at 2.55 Å
As ×4 at 0.5000 0.0000 0.0000; neighbours 6 F at 2.03 Å
F ×24 at 0.2213 0.5000 0.0000; neighbours 1 As at 2.03 Å, 1 Tl at 2.55 Å
Volume 192.0 Å³ per formula unit, formation energy −479 kcal/mol

AgPdI3O9
Space group P-1 (No. 2), 28 atoms in the conventional cell
Cell: a = 7.275 Å, b = 7.927 Å, c = 8.520 Å, α = 63.59 °, β = 76.86 °, γ = 82.53 °
Ag ×2 at 0.3144 0.1741 0.1596; neighbours 4 O at 2.33–2.62 Å
Pd ×1 at 0.0000 0.0000 0.5000; neighbours 4 O at 2.00 Å
Pd ×1 at 0.0000 0.0000 0.0000; neighbours 4 O at 1.99–2.02 Å
I ×2 at 0.2799 0.2086 0.6015; neighbours 3 O at 1.77–1.84 Å
I ×2 at 0.2497 0.6428 0.7668; neighbours 3 O at 1.79–1.87 Å
I ×2 at 0.6936 0.2872 0.7861; neighbours 3 O at 1.81–1.85 Å
O ×2 at 0.1395 0.2295 0.4383; neighbours 1 I at 1.84 Å, 1 Pd at 2.00 Å, 1 Ag at 2.62 Å
O ×2 at 0.0773 0.2244 0.7700; neighbours 1 I at 1.84 Å, 1 Pd at 1.99 Å
O ×2 at 0.3239 0.4520 0.5105; neighbours 1 I at 1.77 Å
O ×2 at 0.0981 0.8621 0.7285; neighbours 1 I at 1.87 Å, 1 Pd at 2.01 Å
O ×2 at 0.2160 0.5584 0.0038; neighbours 1 I at 1.79 Å
O ×2 at 0.4716 0.7613 0.6852; neighbours 1 I at 1.81 Å, 1 Ag at 2.49 Å
O ×2 at 0.7239 0.0689 0.9886; neighbours 1 I at 1.85 Å, 1 Pd at 2.02 Å
O ×2 at 0.6734 0.1661 0.6545; neighbours 1 I at 1.81 Å, 1 Ag at 2.45 Å
O ×2 at 0.4449 0.3284 0.8575; neighbours 1 I at 1.81 Å, 1 Ag at 2.33 Å
Volume 214.2 Å³ per formula unit, formation energy −111 kcal/mol

Ba4LaCrTi4O15
Space group Pnc2 (No. 30), 50 atoms in the conventional cell
Cell: a = 3.961 Å, b = 27.898 Å, c = 5.615 Å
Ba ×4 at 0.0028 0.9019 0.5024; neighbours 12 O at 2.74–2.86 Å
Ba ×4 at 0.9945 0.3007 0.5045; neighbours 12 O at 2.76–2.89 Å
La ×2 at 0.0000 0.0000 0.9867; neighbours 12 O at 2.67–2.92 Å
Ti ×4 at 0.5058 0.9021 0.0093; neighbours 6 O at 1.89–2.07 Å
Ti ×4 at 0.4813 0.3006 0.0137; neighbours 6 O at 1.87–2.10 Å
Cr ×2 at 0.5000 0.0000 0.5014; neighbours 6 O at 1.98–2.00 Å
O ×2 at 0.0000 0.0000 0.5069; neighbours 2 Cr at 1.98 Å, 2 La at 2.69–2.92 Å, 2 Ba at 2.74 Å
O ×4 at 0.5041 0.2507 0.2420; neighbours 2 Ti at 1.90–2.09 Å, 4 Ba at 2.76–2.86 Å
O ×4 at 0.0100 0.1995 0.4956; neighbours 2 Ti at 1.87–2.10 Å, 4 Ba at 2.76–2.86 Å
O ×4 at 0.0029 0.0958 0.9978; neighbours 2 Ti at 1.95–2.02 Å, 1 La at 2.67 Å, 3 Ba at 2.78–2.89 Å
O ×4 at 0.5013 0.0477 0.2363; neighbours 1 Ti at 1.89 Å, 1 Cr at 2.00 Å, 2 La at 2.76 Å, 2 Ba at 2.84–2.86 Å
O ×4 at 0.4985 0.9525 0.7640; neighbours 1 Ti at 1.97 Å, 1 Cr at 1.98 Å, 2 La at 2.69 Å, 2 Ba at 2.83–2.85 Å
O ×4 at 0.5023 0.1494 0.7439; neighbours 2 Ti at 1.90–2.07 Å, 4 Ba at 2.78–2.85 Å
O ×4 at 0.5025 0.3518 0.7433; neighbours 2 Ti at 1.92–2.09 Å, 4 Ba at 2.76–2.84 Å
Volume 310.2 Å³ per formula unit, formation energy −1950 kcal/mol

TbAl3
Space group R-3m (No. 166), 36 atoms in the conventional cell
Cell: a = 6.148 Å, c = 21.057 Å
Tb ×6 at 0.6667 0.3333 0.1155; neighbours 12 Al at 3.00–3.08 Å, 7 Tb at 4.15–4.59 Å
Tb ×3 at 0.6667 0.3333 0.3333; neighbours 12 Al at 3.04–3.07 Å, 8 Tb at 4.30–4.59 Å
Al ×18 at 0.4815 0.9630 0.2231; neighbours 6 Al at 2.73–2.87 Å, 4 Tb at 3.00–3.08 Å
Al ×9 at 0.5000 0.0000 0.0000; neighbours 4 Al at 2.87 Å, 4 Tb at 3.01–3.07 Å
Volume 76.6 Å³ per formula unit, formation energy −44 kcal/mol

YZr4O10
Space group Cm (No. 8), 30 atoms in the conventional cell
Cell: a = 11.493 Å, b = 5.054 Å, c = 8.135 Å, β = 134.44 °
Y ×2 at 0.0035 0.0000 0.9978; neighbours 8 O at 2.25–2.36 Å
Zr ×2 at 0.1859 0.0000 0.7794; neighbours 8 O at 2.13–2.30 Å
Zr ×2 at 0.9016 0.5000 0.6014; neighbours 8 O at 2.19–2.21 Å
Zr ×2 at 0.1148 0.5000 0.4197; neighbours 8 O at 2.11–2.27 Å
Zr ×2 at 0.7925 0.0000 0.2020; neighbours 8 O at 2.11–2.30 Å
O ×4 at 0.9988 0.2493 0.4980; neighbours 4 Zr at 2.13–2.24 Å
O ×4 at 0.7075 0.7557 0.3098; neighbours 3 Zr at 2.11–2.21 Å, 1 Y at 2.30 Å
O ×4 at 0.8987 0.7299 0.1058; neighbours 3 Zr at 2.27–2.30 Å, 1 Y at 2.36 Å
O ×4 at 0.1021 0.7416 0.8938; neighbours 3 Zr at 2.18–2.21 Å, 1 Y at 2.25 Å
O ×4 at 0.2937 0.7562 0.6924; neighbours 3 Zr at 2.11–2.21 Å, 1 Y at 2.30 Å
Volume 168.7 Å³ per formula unit, formation energy −1239 kcal/mol

LiNbWTe2O12
Space group P1 (No. 1), 17 atoms in the conventional cell
Cell: a = 5.047 Å, b = 5.292 Å, c = 7.328 Å, α = 93.45 °, β = 90.07 °, γ = 90.03 °
Li ×1 at 0.5013 0.9314 0.2818; neighbours 6 O at 1.96–2.27 Å
Nb ×1 at 0.5075 0.5041 0.5077; neighbours 6 O at 1.91–2.02 Å
Te ×1 at 0.0042 0.0071 0.4904; neighbours 6 O at 1.87–1.95 Å
Te ×1 at 0.4919 0.5066 0.0007; neighbours 6 O at 1.86–1.94 Å
W ×1 at 0.9926 0.0072 0.9858; neighbours 6 O at 1.84–1.98 Å
O ×1 at 0.3050 0.8154 0.0575; neighbours 1 Te at 1.91 Å, 1 W at 1.96 Å, 1 Li at 1.98 Å
O ×1 at 0.6990 0.8223 0.5446; neighbours 1 Te at 1.88 Å, 1 Nb at 1.95 Å, 1 Li at 2.27 Å
O ×1 at 0.2007 0.7118 0.4393; neighbours 1 Te at 1.87 Å, 1 Nb at 1.98 Å, 1 Li at 2.27 Å
O ×1 at 0.7982 0.7079 0.9424; neighbours 1 W at 1.87 Å, 1 Te at 1.94 Å
O ×1 at 0.6072 0.5183 0.2418; neighbours 1 Te at 1.86 Å, 1 Nb at 2.02 Å, 1 Li at 2.25 Å
O ×1 at 0.3858 0.5070 0.7558; neighbours 1 Te at 1.87 Å, 1 Nb at 1.92 Å
O ×1 at 0.1961 0.3016 0.0532; neighbours 1 Te at 1.90 Å, 1 W at 1.91 Å
O ×1 at 0.8187 0.3101 0.5514; neighbours 1 Te at 1.89 Å, 1 Nb at 1.91 Å
O ×1 at 0.3108 0.1896 0.4333; neighbours 1 Te at 1.88 Å, 1 Li at 1.96 Å, 1 Nb at 1.99 Å
O ×1 at 0.6955 0.2054 0.9447; neighbours 1 W at 1.87 Å, 1 Te at 1.92 Å
O ×1 at 0.8783 0.0099 0.2447; neighbours 1 Te at 1.91 Å, 1 Li at 1.97 Å, 1 W at 1.98 Å
O ×1 at 0.1059 0.0054 0.7475; neighbours 1 W at 1.84 Å, 1 Te at 1.95 Å
Volume 195.4 Å³ per formula unit, formation energy −702 kcal/mol

TbCoSi2
Space group Cmcm (No. 63), 16 atoms in the conventional cell
Cell: a = 4.022 Å, b = 16.263 Å, c = 3.953 Å
Tb ×4 at 0.0000 0.3918 0.7500; neighbours 10 Si at 3.02–3.17 Å, 5 Co at 3.04–3.47 Å, 6 Tb at 3.95–4.04 Å
Co ×4 at 0.5000 0.3213 0.2500; neighbours 5 Si at 2.22–2.32 Å, 5 Tb at 3.04–3.47 Å
Si ×4 at 0.5000 0.2497 0.7500; neighbours 4 Co at 2.29–2.32 Å, 4 Tb at 3.03–3.06 Å
Si ×4 at 0.5000 0.4577 0.2500; neighbours 1 Co at 2.22 Å, 2 Si at 2.41 Å, 6 Tb at 3.02–3.17 Å
Volume 64.6 Å³ per formula unit, formation energy −72 kcal/mol

Mo2H9C2NO7
Space group P1 (No. 1), 84 atoms in the conventional cell
Cell: a = 9.252 Å, b = 10.642 Å, c = 11.523 Å, α = 104.88 °, β = 108.04 °, γ = 106.41 °
Mo: neighbours 6 O at 1.68–2.37 Å
H: neighbours 0 to 1 O at 0.97 Å, 0 to 1 C at 1.09 Å
C: neighbours 3 H at 1.09 Å, 1 N at 1.49 Å
N: neighbours 0 to 4 C at 1.49 Å
O: neighbours 0 to 5 Mo at 1.68–2.37 Å, 0 to 1 H at 0.97 Å, 0 to 1 O at 1.21 Å
Volume 239.5 Å³ per formula unit, formation energy −366 kcal/mol

---

## Polymorphs of TlB3O5 (±6 kJ/mol)

A) C2/c, 96.0 Å³ per formula unit, relative energy 0.0 kJ/mol
   Tl: 5 O at 2.67–2.85 Å
   B: 3 to 4 O at 1.36–1.54 Å
   O: 2 to 3 B at 1.36–1.54 Å, 0 to 2 Tl at 2.67–2.85 Å
B) P2_12_12_1, 107.9 Å³ per formula unit, relative energy 4.1 kJ/mol
   Tl: 4 O at 2.64–2.85 Å
   B: 3 to 4 O at 1.35–1.48 Å
   O: 2 B at 1.35–1.48 Å, 0 to 2 Tl at 2.64–2.85 Å